# Lowest-energy products of mixtures of solids, 0 K (computed)

Be3N2 + In: no products of lower energy found

Pr2S3 + K2S = 2 KPrS2
Formation energies (kJ/mol): Pr2S3 -1171; K2S -363; KPrS2 -825.
ΔE = 2×(-825) − 1×(-1171) − 1×(-363) = -116 ± 18 kJ/mol

ScN + TbN: no products of lower energy found

CO2 + Ga2O3: no products of lower energy found

Rb2Te + ZrTe2 = Rb2ZrTe3
Formation energies (kJ/mol): Rb2Te -340; ZrTe2 -297; Rb2ZrTe3 -686.
ΔE = 1×(-686) − 1×(-340) − 1×(-297) = -49 ± 17 kJ/mol

IrF4 + 2 Mg = Ir + 2 MgF2
Formation energies (kJ/mol): IrF4 -669.6; Mg 0.0; Ir 0.0; MgF2 -1127.3.
ΔE = 1×(0.0) + 2×(-1127.3) − 1×(-669.6) − 2×(0.0) ≈ -1585 ± 13 kJ/mol